# Crystal structures (calculated, ±5 kJ/mol per atom)

### Y2Al3Ga3B8O24
Space group P1 (No. 1), 40 atoms in the conventional cell
Cell: a = 5.903 Å, b = 5.923 Å, c = 11.131 Å, α = 98.10 °, β = 97.95 °, γ = 104.21 °
Y ×1 at 0.9989 0.9973 0.9991; neighbours 12 O at 2.29–3.13 Å
Y ×1 at 0.4983 0.4992 0.4993; neighbours 12 O at 2.29–3.12 Å
Al ×1 at 0.4451 0.5553 0.9990; neighbours 6 O at 1.87–1.95 Å
Al ×1 at 0.3308 0.7755 0.7789; neighbours 6 O at 1.86–1.94 Å
Al ×1 at 0.8313 0.2775 0.2759; neighbours 6 O at 1.86–1.94 Å
Ga ×1 at 0.7219 0.1701 0.7254; neighbours 6 O at 1.90–1.99 Å
Ga ×1 at 0.2237 0.6710 0.2224; neighbours 6 O at 1.91–1.99 Å
Ga ×1 at 0.9483 0.0520 0.4989; neighbours 6 O at 1.91–1.99 Å
B ×1 at 0.0291 0.5819 0.5286; neighbours 3 O at 1.37 Å
B ×1 at 0.5270 0.0858 0.0277; neighbours 3 O at 1.37 Å
B ×1 at 0.8040 0.6930 0.7505; neighbours 3 O at 1.37 Å
B ×1 at 0.3072 0.1967 0.2491; neighbours 3 O at 1.37 Å
B ×1 at 0.9159 0.4734 0.9730; neighbours 3 O at 1.37 Å
B ×1 at 0.4193 0.9714 0.4722; neighbours 3 O at 1.36 Å
B ×1 at 0.2515 0.2515 0.7530; neighbours 3 O at 1.37 Å
B ×1 at 0.7494 0.7498 0.2475; neighbours 3 O at 1.38 Å
O ×1 at 0.4524 0.8633 0.9546; neighbours 1 B at 1.38 Å, 2 Al at 1.94 Å, 2 Y at 3.06–3.08 Å
O ×1 at 0.9583 0.3652 0.4511; neighbours 1 B at 1.38 Å, 1 Al at 1.94 Å, 1 Ga at 1.99 Å, 2 Y at 3.04–3.10 Å
O ×1 at 0.6547 0.8377 0.7549; neighbours 1 B at 1.37 Å, 1 Al at 1.92 Å, 1 Ga at 1.99 Å, 2 Y at 3.04–3.12 Å
O ×1 at 0.1555 0.3391 0.2506; neighbours 1 B at 1.37 Å, 1 Al at 1.93 Å, 1 Ga at 1.99 Å, 2 Y at 3.07–3.09 Å
O ×1 at 0.6379 0.0432 0.5464; neighbours 1 B at 1.37 Å, 2 Ga at 1.97 Å, 2 Y at 3.07–3.10 Å
O ×1 at 0.1402 0.5510 0.0423; neighbours 1 B at 1.37 Å, 1 Al at 1.92 Å, 1 Ga at 1.98 Å, 2 Y at 3.04–3.13 Å
O ×1 at 0.2376 0.6372 0.6112; neighbours 1 B at 1.37 Å, 1 Al at 1.88 Å, 1 Y at 2.33 Å
O ×1 at 0.7371 0.1403 0.1094; neighbours 1 B at 1.37 Å, 1 Al at 1.86 Å, 1 Y at 2.34 Å
O ×1 at 0.7095 0.4694 0.6830; neighbours 1 B at 1.37 Å, 1 Ga at 1.91 Å, 1 Y at 2.30 Å
O ×1 at 0.2150 0.9723 0.1824; neighbours 1 B at 1.37 Å, 1 Ga at 1.91 Å, 1 Y at 2.30 Å
O ×1 at 0.7652 0.6136 0.9856; neighbours 1 B at 1.37 Å, 1 Al at 1.87 Å, 1 Y at 2.32 Å
O ×1 at 0.2745 0.1173 0.4835; neighbours 1 B at 1.36 Å, 1 Ga at 1.91 Å, 1 Y at 2.29 Å
O ×1 at 0.8822 0.7266 0.5156; neighbours 1 B at 1.37 Å, 1 Ga at 1.91 Å, 1 Y at 2.30 Å
O ×1 at 0.3851 0.2356 0.0134; neighbours 1 B at 1.37 Å, 1 Al at 1.87 Å, 1 Y at 2.34 Å
O ×1 at 0.8629 0.2597 0.8956; neighbours 1 B at 1.37 Å, 1 Ga at 1.90 Å, 1 Y at 2.29 Å
O ×1 at 0.3653 0.7598 0.3935; neighbours 1 B at 1.36 Å, 1 Ga at 1.91 Å, 1 Y at 2.29 Å
O ×1 at 0.0319 0.7810 0.8137; neighbours 1 B at 1.37 Å, 1 Al at 1.86 Å, 1 Y at 2.33 Å
O ×1 at 0.5344 0.2869 0.3132; neighbours 1 B at 1.37 Å, 1 Al at 1.87 Å, 1 Y at 2.33 Å
O ×1 at 0.3272 0.4743 0.8257; neighbours 1 B at 1.38 Å, 2 Al at 1.91–1.92 Å
O ×1 at 0.8224 0.9734 0.3190; neighbours 1 B at 1.38 Å, 1 Al at 1.92 Å, 1 Ga at 1.98 Å
O ×1 at 0.3923 0.0972 0.7537; neighbours 1 B at 1.38 Å, 1 Al at 1.92 Å, 1 Ga at 1.97 Å
O ×1 at 0.8937 0.5991 0.2517; neighbours 1 B at 1.38 Å, 1 Al at 1.91 Å, 1 Ga at 1.97 Å
O ×1 at 0.0320 0.1800 0.6780; neighbours 1 B at 1.37 Å, 2 Ga at 1.96 Å
O ×1 at 0.5308 0.6753 0.1713; neighbours 1 B at 1.38 Å, 1 Al at 1.90 Å, 1 Ga at 1.97 Å
Volume 367.4 Å³ per formula unit, formation energy -11533 kJ/mol

---

### GdAl3B4O12
Space group C2 (No. 5), 120 atoms in the conventional cell
Cell: a = 7.197 Å, b = 9.292 Å, c = 16.116 Å, β = 90.46 °
Gd ×4 at 0.1703 0.0020 0.6681; neighbours 12 O at 2.32–3.10 Å
Gd ×2 at 0.5000 0.4309 0.0000; neighbours 12 O at 2.33–3.10 Å
Al ×4 at 0.7034 0.7236 0.4813; neighbours 6 O at 1.85–1.93 Å
Al ×4 at 0.3701 0.7158 0.1477; neighbours 6 O at 1.84–1.94 Å
Al ×2 at 0.5000 0.8778 0.0000; neighbours 6 O at 1.85–1.92 Å
Al ×4 at 0.4624 0.2170 0.1857; neighbours 6 O at 1.84–1.94 Å
Al ×4 at 0.6674 0.0562 0.6656; neighbours 6 O at 1.84–1.93 Å
B ×4 at 0.6301 0.2800 0.3524; neighbours 3 O at 1.36–1.38 Å
B ×4 at 0.2975 0.1535 0.0186; neighbours 3 O at 1.36–1.38 Å
B ×4 at 0.6667 0.9378 0.1635; neighbours 3 O at 1.37 Å
B ×2 at 0.5000 0.0006 0.5000; neighbours 3 O at 1.38 Å
B ×4 at 0.4652 0.7798 0.6855; neighbours 3 O at 1.36–1.38 Å
B ×4 at 0.1656 0.9953 0.1698; neighbours 3 O at 1.37 Å
B ×2 at 0.5000 0.4438 0.5000; neighbours 3 O at 1.36 Å
O ×4 at 0.2937 0.0708 0.2161; neighbours 1 B at 1.37 Å, 2 Al at 1.89–1.93 Å
O ×4 at 0.1388 0.8754 0.5426; neighbours 1 B at 1.36 Å, 1 Al at 1.85 Å, 1 Gd at 2.35 Å
O ×4 at 0.4623 0.8628 0.8824; neighbours 1 B at 1.37 Å, 2 Al at 1.89–1.92 Å
O ×4 at 0.3408 0.7049 0.6365; neighbours 1 B at 1.38 Å, 2 Al at 1.92 Å, 2 Gd at 3.07 Å
O ×4 at 0.5233 0.9248 0.3254; neighbours 1 B at 1.36 Å, 1 Al at 1.84 Å, 1 Gd at 2.32 Å
O ×4 at 0.7349 0.2040 0.4078; neighbours 1 B at 1.36 Å, 1 Al at 1.85 Å, 1 Gd at 2.34 Å
O ×4 at 0.5313 0.5631 0.1232; neighbours 1 B at 1.37 Å, 1 Al at 1.88 Å, 1 Gd at 2.34 Å
O ×4 at 0.6924 0.0086 0.9936; neighbours 1 B at 1.36 Å, 1 Al at 1.85 Å, 1 Gd at 2.33 Å
O ×4 at 0.6251 0.0752 0.5493; neighbours 1 B at 1.38 Å, 2 Al at 1.91 Å
O ×4 at 0.1391 0.9254 0.3416; neighbours 1 B at 1.36 Å, 1 Al at 1.85 Å, 1 Gd at 2.34 Å
O ×4 at 0.4920 0.2032 0.6969; neighbours 1 B at 1.38 Å, 2 Al at 1.92 Å, 2 Gd at 3.01–3.10 Å
O ×4 at 0.3352 0.0863 0.8319; neighbours 1 B at 1.38 Å, 2 Al at 1.92–1.94 Å, 1 Gd at 2.99 Å
O ×4 at 0.4307 0.7038 0.2589; neighbours 1 B at 1.36 Å, 1 Al at 1.84 Å, 1 Gd at 2.33 Å
O ×4 at 0.5975 0.2281 0.9256; neighbours 1 B at 1.36 Å, 1 Al at 1.84 Å, 1 Gd at 2.34 Å
O ×2 at 0.5000 0.8521 0.5000; neighbours 1 B at 1.38 Å, 2 Al at 1.91 Å
O ×4 at 0.6748 0.7307 0.9699; neighbours 1 B at 1.38 Å, 2 Al at 1.92 Å, 2 Gd at 3.03–3.10 Å
O ×4 at 0.1987 0.8696 0.7905; neighbours 1 B at 1.37 Å, 1 Al at 1.87 Å, 1 Gd at 2.33 Å
O ×4 at 0.8321 0.8467 0.8343; neighbours 1 B at 1.38 Å, 2 Al at 1.92–1.94 Å, 1 Gd at 3.03 Å
O ×2 at 0.5000 0.5923 0.5000; neighbours 1 B at 1.38 Å, 2 Al at 1.93 Å, 2 Gd at 3.08 Å
Volume 179.6 Å³ per formula unit, formation energy -6200 kJ/mol

---

### GdAl3B4O12
Space group R32 (No. 155), 60 atoms in the conventional cell
Cell: a = 9.278 Å, c = 7.225 Å
Gd ×3 at 0.3333 0.6667 0.6667; neighbours 12 O at 2.33–3.05 Å
Al ×9 at 0.7773 0.6667 0.6667; neighbours 6 O at 1.85–1.93 Å
B ×9 at 0.5578 0.0000 0.5000; neighbours 3 O at 1.36–1.38 Å
B ×3 at 0.0000 0.0000 0.5000; neighbours 3 O at 1.38 Å
O ×18 at 0.4482 0.2995 0.5227; neighbours 1 B at 1.36 Å, 1 Al at 1.85 Å, 1 Gd at 2.33 Å
O ×9 at 0.8510 0.8510 0.5000; neighbours 1 B at 1.38 Å, 2 Al at 1.92 Å
O ×9 at 0.5908 0.5908 0.5000; neighbours 1 B at 1.38 Å, 2 Al at 1.93 Å, 2 Gd at 3.05 Å
Volume 179.5 Å³ per formula unit, formation energy -6199 kJ/mol

---

### Na4Al3H4BGe3O12
Space group P-43n (No. 218), 54 atoms in the conventional cell
Cell: a = 8.984 Å
Na ×8 at 0.3288 0.3288 0.6712; neighbours 3 O at 2.30 Å, 1 B at 2.66 Å
Al ×6 at 0.2500 0.5000 0.0000; neighbours 4 O at 1.75 Å
Ge ×6 at 0.2500 0.0000 0.5000; neighbours 4 O at 1.74 Å
B ×2 at 0.5000 0.5000 0.5000; neighbours 4 H at 1.22 Å, 4 Na at 2.66 Å
H ×8 at 0.0786 0.0786 0.9214; neighbours 1 B at 1.22 Å
O ×24 at 0.0756 0.3578 0.6431; neighbours 1 Ge at 1.74 Å, 1 Al at 1.75 Å, 1 Na at 2.30 Å
Volume 362.6 Å³ per formula unit, formation energy -5531 kJ/mol